Relaxed crystal structures (calculated, ±5 kJ/mol per atom)

SrPdTe
Space group F-43m (No. 216), 12 atoms in the conventional cell
Cell: a = 6.805 Å
Sr ×4 at 0.0000 0.5000 0.0000; neighbours 4 Pd at 2.95 Å, 6 Te at 3.40 Å, 12 Sr at 4.81 Å
Te ×4 at 0.0000 0.0000 0.0000; neighbours 4 Pd at 2.95 Å, 6 Sr at 3.40 Å
Pd ×4 at 0.2500 0.7500 0.7500; neighbours 4 Sr at 2.95 Å, 4 Te at 2.95 Å
Volume 78.8 Å³ per formula unit, formation energy -337 kJ/mol

---

SrPdTl2
Space group Cmcm (No. 63), 16 atoms in the conventional cell
Cell: a = 4.485 Å, b = 10.890 Å, c = 7.999 Å
Sr ×4 at 0.5000 0.4337 0.7500; neighbours 3 Pd at 3.08–3.26 Å, 10 Tl at 3.40–3.58 Å, 4 Sr at 4.25–4.48 Å
Tl ×8 at 0.5000 0.1450 0.9487; neighbours 3 Pd at 2.84 Å, 4 Tl at 3.18–3.31 Å, 5 Sr at 3.40–3.58 Å
Pd ×4 at 0.5000 0.2837 0.2500; neighbours 6 Tl at 2.84 Å, 3 Sr at 3.08–3.26 Å
Volume 97.7 Å³ per formula unit, formation energy -215 kJ/mol

---

TaPd3
Space group I4/mmm (No. 139), 8 atoms in the conventional cell
Cell: a = 3.867 Å, c = 7.942 Å
Ta ×2 at 0.5000 0.5000 0.5000; neighbours 12 Pd at 2.73–2.77 Å, 4 Ta at 3.87 Å
Pd ×2 at 0.5000 0.5000 0.0000; neighbours 4 Ta at 2.73 Å, 8 Pd at 2.77 Å
Pd ×4 at 0.5000 0.0000 0.7500; neighbours 8 Pd at 2.73–2.77 Å, 4 Ta at 2.77 Å
Volume 59.4 Å³ per formula unit, formation energy -210 kJ/mol

---

TaPd
Space group R-3m (No. 166), 6 atoms in the conventional cell
Cell: a = 2.848 Å, c = 13.735 Å
Ta ×3 at 0.0000 0.0000 0.5000; neighbours 6 Pd at 2.82 Å, 6 Ta at 2.85 Å
Pd ×3 at 0.6667 0.3333 0.3333; neighbours 6 Ta at 2.82 Å, 6 Pd at 2.85 Å
Volume 32.2 Å³ per formula unit, formation energy -27 kJ/mol

---

TaPd
Space group P4/nmm (No. 129), 4 atoms in the conventional cell, origin choice 2
Cell: a = 2.822 Å, c = 8.078 Å
Ta ×2 at 0.7500 0.7500 0.6362; neighbours 4 Pd at 2.79 Å, 12 Ta at 2.82–3.99 Å
Pd ×2 at 0.7500 0.7500 0.1225; neighbours 4 Ta at 2.79 Å, 8 Pd at 2.81 Å
Volume 32.2 Å³ per formula unit, formation energy -62 kJ/mol

---

TaPd
Space group P4/nmm (No. 129), 4 atoms in the conventional cell, origin choice 2
Cell: a = 3.269 Å, c = 6.033 Å
Ta ×2 at 0.2500 0.2500 0.8543; neighbours 6 Pd at 2.68–3.12 Å, 8 Ta at 2.90–3.27 Å
Pd ×2 at 0.2500 0.2500 0.3720; neighbours 6 Ta at 2.68–3.12 Å, 8 Pd at 2.78–3.27 Å
Volume 32.2 Å³ per formula unit, formation energy -83 kJ/mol